Relaxed crystal structures (calculated, machine-learned potential, ±1.2 kcal/mol per atom)

Fe5O7F3
Space group Pm (No. 6), 30 atoms in the conventional cell
Cell: a = 4.565 Å, b = 14.782 Å, c = 4.565 Å, β = 90.09 °
Fe ×2 at 0.0144 0.8071 0.9572
Fe ×1 at 0.9685 0.0000 0.0218
Fe ×2 at 0.9790 0.3996 0.9912
Fe ×2 at 0.4934 0.8997 0.4899
Fe ×2 at 0.5086 0.3066 0.5352
Fe ×1 at 0.5172 0.5000 0.5213
O ×2 at 0.7965 0.9077 0.8033
O ×2 at 0.8152 0.2981 0.8102
O ×1 at 0.7992 0.5000 0.8086
O ×2 at 0.3163 0.8003 0.6807
O ×2 at 0.3074 0.4076 0.7031
O ×1 at 0.6823 0.0000 0.3037
O ×2 at 0.6929 0.4064 0.3170
O ×2 at 0.1827 0.9064 0.1895
F ×1 at 0.2879 0.0000 0.6982
F ×2 at 0.7091 0.7981 0.2939
F ×2 at 0.2089 0.2992 0.1987
F ×1 at 0.1964 0.5000 0.2064
Volume 154.0 Å³ per formula unit, formation energy -599 kcal/mol

---

LaCu2In
Space group Fm-3m (No. 225), 16 atoms in the conventional cell
Cell: a = 6.822 Å
La ×4 at 0.0000 0.0000 0.0000
In ×4 at 0.5000 0.5000 0.5000
Cu ×8 at 0.2500 0.2500 0.7500
Volume 79.4 Å³ per formula unit, formation energy -32 kcal/mol
Same arrangement of atoms: CsRbAu2

---

WFe2
Space group P6_3/mmc (No. 194), 12 atoms in the conventional cell
Cell: a = 4.692 Å, c = 7.728 Å
Fe ×2 at 0.0000 0.0000 0.0000
Fe ×6 at 0.1698 0.8302 0.2500
W ×4 at 0.3333 0.6667 0.9353
Volume 36.8 Å³ per formula unit, formation energy 5 kcal/mol
Same arrangement of atoms: EuRe2, TiMn2, YbCu2, DyOs2

---

YZnHg2
Space group Fm-3m (No. 225), 16 atoms in the conventional cell
Cell: a = 6.926 Å
Y ×4 at 0.0000 0.0000 0.0000
Zn ×4 at 0.0000 0.0000 0.5000
Hg ×8 at 0.2500 0.7500 0.7500
Volume 83.1 Å³ per formula unit, formation energy -42 kcal/mol
Same arrangement of atoms: CaSmAg2, CeCdHg2, CaAcTl2, YbCdHg2

---

La3TiCl5O4
Space group P2_1/c (No. 14), 52 atoms in the conventional cell
Cell: a = 4.095 Å, b = 14.526 Å, c = 16.660 Å, β = 90.01 °
La ×4 at 0.2501 0.0830 0.1192
La ×4 at 0.2498 0.9158 0.3789
La ×4 at 0.7503 0.2395 0.3695
Ti ×4 at 0.2091 0.4120 0.2920
Cl ×4 at 0.7501 0.8992 0.7021
Cl ×4 at 0.2503 0.5565 0.0545
Cl ×4 at 0.7499 0.7172 0.9775
Cl ×4 at 0.7499 0.0960 0.9824
Cl ×4 at 0.7500 0.2257 0.1814
O ×4 at 0.7488 0.9103 0.3175
O ×4 at 0.7492 0.4806 0.6514
O ×4 at 0.2511 0.3025 0.3458
O ×4 at 0.2403 0.5907 0.7085
Volume 247.7 Å³ per formula unit, formation energy -972 kcal/mol

---

GdCu
Space group Pm-3m (No. 221), 2 atoms in the conventional cell
Cell: a = 3.486 Å
Gd ×1 at 0.5000 0.5000 0.5000
Cu ×1 at 0.0000 0.0000 0.0000
Volume 42.4 Å³ per formula unit, formation energy -9 kcal/mol
Same arrangement of atoms: USb, MgTb, CeZn, NdTl

---

KLiZnP2O7
Space group Pmc2_1 (No. 26), 48 atoms in the conventional cell
Cell: a = 12.401 Å, b = 5.027 Å, c = 10.181 Å
K ×2 at 0.5000 0.4932 0.7659
K ×2 at 0.0000 0.9904 0.4885
Li ×4 at 0.7491 0.5360 0.4759
Zn ×4 at 0.2493 0.0388 0.2725
P ×4 at 0.8829 0.4740 0.7190
P ×4 at 0.6170 0.0288 0.5244
O ×4 at 0.3737 0.3245 0.5148
O ×4 at 0.3062 0.1197 0.9329
O ×4 at 0.1243 0.8277 0.2295
O ×4 at 0.6248 0.0791 0.1637
O ×4 at 0.1264 0.4218 0.0822
O ×4 at 0.8056 0.6088 0.8150
O ×2 at 0.0000 0.4494 0.2767
O ×2 at 0.5000 0.9391 0.4717
Volume 158.7 Å³ per formula unit, formation energy -701 kcal/mol

---

K2NpO4
Space group I4/mmm (No. 139), 14 atoms in the conventional cell
Cell: a = 4.295 Å, c = 13.047 Å
K ×4 at 0.5000 0.5000 0.8506
Np ×2 at 0.0000 0.0000 0.0000
O ×4 at 0.5000 0.5000 0.6458
O ×4 at 0.5000 0.0000 0.5000
Volume 120.3 Å³ per formula unit, formation energy -435 kcal/mol
Same arrangement of atoms: Rb2NpO4, K2MgCl4, Tl2CuF4, Sr2ZrO4